## Mixtures of solids and their lowest-energy products at 0 K (computed, from a machine-learned potential)

LaBr3 + Pr: no products of lower energy found
CoF2 + SbF5: no products of lower energy found